# Crystal structures of CaH5AsO6 (computed, ±8 kJ/mol)

1) Cc, 128.2 Å³ per formula unit, energy above the lowest 0.0 kJ/mol
   Ca: 8 O at 2.33–2.90 Å
   As: 4 O at 1.66–1.75 Å
   H: 1 O at 0.97–0.99 Å
   O: 0 to 2 H at 0.97–0.99 Å, 1 to 2 Ca at 2.33–2.90 Å, 0 to 1 As at 1.66–1.75 Å
2) Cc, 142.6 Å³ per formula unit, energy above the lowest 91.6 kJ/mol
   Ca: 7 O at 2.39–2.52 Å
   As: 4 O at 1.66–1.79 Å
   H: 1 O at 0.96–1.01 Å
   O: 0 to 2 H at 0.96–1.01 Å, 1 to 2 Ca at 2.39–2.52 Å, 0 to 1 As at 1.66–1.79 Å


# Crystal structures of CaH5B3O8 (±7 meV/atom)

1) P2_1, 137.9 Å³ per formula unit, relative energy 0 meV/atom; a = 6.055 Å, b = 11.155 Å, c = 8.706 Å, β = 110.3 °
   Ca: 9 O at 2.39–3.09 Å
   B: 3 to 4 O at 1.36–1.51 Å
   H: 1 O at 0.96–0.98 Å
   O: 0 to 2 H at 0.96–0.98 Å, 0 to 2 B at 1.36–1.51 Å, 0 to 2 Ca at 2.39–3.09 Å
2) P2_1/c, 138.0 Å³ per formula unit, relative energy 2 meV/atom; a = 6.039 Å, b = 11.210 Å, c = 8.757 Å, β = 111.4 °
   Ca: 9 O at 2.33–3.10 Å
   B: 3 to 4 O at 1.36–1.52 Å
   H: 1 O at 0.96–0.98 Å
   O: 0 to 2 B at 1.36–1.52 Å, 0 to 2 Ca at 2.33–3.10 Å, 0 to 2 H at 0.96–0.98 Å


# Crystal structures of CaH8B2O8 (±3 kcal/mol)

1) P-1, 143.4 Å³ per formula unit, energy above the lowest 0.0 kcal/mol; a = 5.622 Å, b = 7.777 Å, c = 7.823 Å, α = 64.6 °, β = 71.9 °, γ = 71.4 °
   Ca: 8 O at 2.39–2.66 Å
   B: 4 O at 1.44–1.50 Å
   H: 1 O at 0.96–0.98 Å
   O: 1 H at 0.96–0.98 Å, 1 B at 1.44–1.50 Å, 0 to 2 Ca at 2.39–2.66 Å

2) P-1, 144.6 Å³ per formula unit, energy above the lowest 6.5 kcal/mol; a = 5.647 Å, b = 7.696 Å, c = 7.937 Å, α = 64.3 °, β = 72.6 °, γ = 71.4 °
   Ca: 8 O at 2.40–2.58 Å
   B: 4 O at 1.46–1.50 Å
   H: 1 O at 0.96–0.98 Å
   O: 1 H at 0.96–0.98 Å, 1 B at 1.46–1.50 Å, 0 to 2 Ca at 2.40–2.58 Å